Polymorphs of Li5FeSi2O8 (calculated, machine-learned potential, ±2 kcal/mol)

A) C2, 165.4 Å³ per formula unit, energy above the lowest 0.0 kcal/mol; a = 7.255 Å, b = 7.348 Å, c = 6.205 Å, β = 90.4 °
   Li: 4 O at 1.85–2.22 Å
   Fe: 4 O at 1.85–1.89 Å
   Si: 4 O at 1.60–1.68 Å
   O: 1 Si at 1.60–1.68 Å, 0 to 1 Fe at 1.85–1.89 Å, 2 to 3 Li at 1.85–2.22 Å
B) P2_1/c, 164.0 Å³ per formula unit, energy above the lowest 13.0 kcal/mol; a = 13.884 Å, b = 9.657 Å, c = 9.788 Å, β = 90.7 °
   Li: 3 to 4 O at 1.86–2.47 Å
   Fe: 4 O at 1.84–1.90 Å
   Si: 4 O at 1.60–1.71 Å
   O: 1 Si at 1.60–1.71 Å, 0 to 2 Fe at 1.84–1.90 Å, 0 to 4 Li at 1.86–2.47 Å